Crystal structures of YUO4 (calculated, from a machine-learned potential, ±7 meV/atom)

a) I4_1/amd, 74.9 Å³ per formula unit, relative energy 0 meV/atom; a = 5.317 Å, c = 10.596 Å; origin choice 2
   Y (0.500, 0.250, 0.625): 8 O at 2.34 Å
   U (0.000, 0.750, 0.625): 8 O at 2.26 Å
   O (0.750, 0.989, 0.750): 2 U at 2.26 Å, 2 Y at 2.34 Å

b) P4/mmm, 74.8 Å³ per formula unit, relative energy 0 meV/atom; a = 3.749 Å, c = 5.324 Å
   Y (0.000, 0.000, 0.500): 8 O at 2.33 Å
   U (0.500, 0.500, 0.000): 8 O at 2.27 Å
   O (0.000, 0.500, 0.761): 2 U at 2.27 Å, 2 Y at 2.33 Å


Relaxed crystal structures (±4 kJ/mol per atom)

ZrUO4
Space group R-3m (No. 166), 18 atoms in the conventional cell
Cell: a = 3.742 Å, c = 17.994 Å
Zr ×3 at 0.0000 0.0000 0.5000
U ×3 at 0.6667 0.3333 0.3333
O ×6 at 0.0000 0.0000 0.3798
O ×6 at 0.3333 0.6667 0.5363
Volume 72.7 Å³ per formula unit, formation energy -2149 kJ/mol

MgCrO9
Space group P1 (No. 1), 22 atoms in the conventional cell
Cell: a = 4.559 Å, b = 5.775 Å, c = 11.756 Å, α = 75.88 °, β = 88.88 °, γ = 81.79 °
Mg ×1 at 0.0378 0.0501 0.9749
Mg ×1 at 0.0928 0.5357 0.5229
Cr ×1 at 0.8551 0.0089 0.2760
Cr ×1 at 0.2335 0.9648 0.7158
O ×1 at 0.9731 0.0575 0.1410
O ×1 at 0.0661 0.8927 0.8412
O ×1 at 0.0135 0.7580 0.3587
O ×1 at 0.2152 0.2541 0.6685
O ×1 at 0.9162 0.2642 0.3386
O ×1 at 0.0955 0.8514 0.5924
O ×1 at 0.5068 0.0175 0.2768
O ×1 at 0.5653 0.8390 0.7305
O ×1 at 0.4848 0.1237 0.9582
O ×1 at 0.3530 0.7080 0.0711
O ×1 at 0.9236 0.5962 0.0927
O ×1 at 0.8085 0.3797 0.8974
O ×1 at 0.5227 0.5149 0.4765
O ×1 at 0.6633 0.5448 0.5694
O ×1 at 0.0699 0.1989 0.4444
O ×1 at 0.8826 0.0396 0.5327
O ×1 at 0.1969 0.5437 0.1163
O ×1 at 0.5241 0.3566 0.9041
Volume 148.5 Å³ per formula unit, formation energy -905 kJ/mol

CsLu3F10
Space group Cmce (No. 64), 112 atoms in the conventional cell
Cell: a = 8.516 Å, b = 13.331 Å, c = 16.091 Å
Cs ×4 at 0.5000 0.0000 0.0000
Cs ×4 at 0.0000 0.0000 0.0000
Lu ×8 at 0.7500 0.0034 0.2500
Lu ×16 at 0.2487 0.2316 0.1134
F ×8 at 0.0000 0.0112 0.2357
F ×8 at 0.2500 0.1854 0.2500
F ×16 at 0.7209 0.8744 0.1710
F ×8 at 0.0000 0.2361 0.3869
F ×8 at 0.0000 0.2137 0.1075
F ×16 at 0.7497 0.8394 0.0111
F ×16 at 0.2636 0.0688 0.1282
Volume 228.4 Å³ per formula unit, formation energy -5693 kJ/mol


Relaxed crystal structure (±0.07 eV/atom)

UZrB24
Space group R-3m (No. 166), 78 atoms in the conventional cell
Cell: a = 5.241 Å, c = 25.636 Å
Zr ×3 at 0.6667 0.3333 0.8333; neighbours 24 B at 2.74 Å
U ×3 at 0.0000 0.0000 0.0000; neighbours 24 B at 2.75 Å
B ×36 at 0.3332 0.3273 0.9163; neighbours 5 B at 1.68–1.78 Å, 1 Zr at 2.74 Å, 1 U at 2.76 Å
B ×18 at 0.2203 0.4406 0.8598; neighbours 5 B at 1.67–1.78 Å, 2 Zr at 2.75 Å
B ×18 at 0.8866 0.7732 0.6937; neighbours 5 B at 1.69–1.78 Å, 2 U at 2.75 Å
Volume 203.3 Å³ per formula unit, formation energy -0.246 eV/atom


Relaxed crystal structures (±6 kJ/mol per atom)

### ZrUCN
Space group R3m (No. 160), 12 atoms in the conventional cell
Cell: a = 3.346 Å, c = 16.772 Å
Zr ×3 at 0.0000 0.0000 0.7503
U ×3 at 0.3333 0.6667 0.9168
C ×3 at 0.3333 0.6667 0.6704
N ×3 at 0.6667 0.3333 0.8292
Volume 54.2 Å³ per formula unit, formation energy -484 kJ/mol
Same arrangement of atoms: ZrTiCN, MnFeSeS, ZrTaCN, ZrNbCN

### MgNi6Fe7O16
Space group P1 (No. 1), 30 atoms in the conventional cell
Cell: a = 5.932 Å, b = 5.935 Å, c = 10.213 Å, α = 74.01 °, β = 73.89 °, γ = 60.16 °
Mg ×1 at 0.0559 0.5437 0.3407
Fe ×1 at 0.3058 0.2880 0.0809
Fe ×1 at 0.0688 0.0582 0.8393
Fe ×1 at 0.0544 0.0376 0.3338
Fe ×1 at 0.8811 0.8586 0.0701
Fe ×1 at 0.6079 0.5873 0.1558
Fe ×1 at 0.5695 0.0435 0.8301
Fe ×1 at 0.5752 0.5598 0.8376
Ni ×1 at 0.5625 0.0387 0.3376
Ni ×1 at 0.8095 0.3086 0.5776
Ni ×1 at 0.3220 0.3082 0.5733
Ni ×1 at 0.3241 0.7943 0.5764
Ni ×1 at 0.8172 0.8006 0.5833
Ni ×1 at 0.0734 0.5507 0.8303
O ×1 at 0.9537 0.4072 0.2074
O ×1 at 0.1835 0.1703 0.4573
O ×1 at 0.7012 0.1577 0.4622
O ×1 at 0.6922 0.6778 0.4680
O ×1 at 0.4177 0.3971 0.2098
O ×1 at 0.4239 0.9336 0.2079
O ×1 at 0.1751 0.6836 0.4626
O ×1 at 0.9302 0.9090 0.2310
O ×1 at 0.6722 0.1830 0.9528
O ×1 at 0.4448 0.4207 0.7039
O ×1 at 0.2136 0.1854 0.9420
O ×1 at 0.2113 0.6552 0.9522
O ×1 at 0.9380 0.4300 0.7094
O ×1 at 0.9401 0.9326 0.7142
O ×1 at 0.4397 0.9371 0.7056
O ×1 at 0.7082 0.6942 0.9598
Volume 295.6 Å³ per formula unit, formation energy -4382 kJ/mol

### LuFe2O4
Space group R-3m (No. 166), 21 atoms in the conventional cell
Cell: a = 3.417 Å, c = 25.066 Å
Lu ×3 at 0.6667 0.3333 0.3333
Fe ×6 at 0.3333 0.6667 0.4530
O ×6 at 0.3333 0.6667 0.3747
O ×6 at 0.3333 0.6667 0.5384
Volume 84.5 Å³ per formula unit, formation energy -1638 kJ/mol
Same arrangement of atoms: YbFe2O4


V3T in Pm-3n (No. 223): T = As, Sb and Bi (±1.2 kcal/mol per atom)

V3As: a 4.722 Å; volume per formula unit 52.6 Å³; energy of formation −46 kcal/mol. V3Sb: a 4.923 Å; volume per formula unit 59.7 Å³; energy of formation −28 kcal/mol. V3Bi: a 5.011 Å; volume per formula unit 62.9 Å³; energy of formation 7 kcal/mol.


Z3V in Fm-3m (No. 225): Z = Sm, Tb, Dy and Tm (±0.05 eV/atom)

compound	a (Å)	energy of formation (eV/atom)
Sm3V	7.584	0.327
Tb3V	7.539	0.331
Dy3V	7.488	0.313
Tm3V	7.417	0.299


CoRV4O12 in C2 (No. 5): R = Mn, Fe, Ni and Cu (±0.03 eV per atom)

CoMnV4O12: a 10.024 Å; b 9.015 Å; c 5.815 Å; β 111.1 °; R–O distance 2.09 Å; energy of formation -40.10 eV per formula unit. CoFeV4O12: a 9.934 Å; b 8.943 Å; c 5.794 Å; β 111.0 °; R–O distance 2.04 Å; energy of formation -38.56 eV per formula unit. CoNiV4O12: a 9.892 Å; b 8.879 Å; c 5.764 Å; β 111.2 °; R–O distance 2.01 Å; energy of formation -38.03 eV per formula unit. CoCuV4O12: a 9.767 Å; b 8.782 Å; c 5.839 Å; β 109.5 °; R–O distance 1.97 Å; energy of formation -36.90 eV per formula unit.


Crystal structures of LiCoVO4 (±7 meV/atom)

1) Imma, 69.7 Å³ per formula unit, relative energy 0 meV/atom; a = 5.774 Å, b = 5.909 Å, c = 8.169 Å
   Li (0.250, 0.250, 0.750): 6 O at 2.04–2.14 Å
   V (0.500, 0.750, 0.877): 4 O at 1.70–1.76 Å
   Co (0.000, 0.500, 0.000): 6 O at 2.06–2.09 Å
   O (0.000, 0.984, 0.744): 1 V at 1.70 Å, 1 Co at 2.09 Å, 2 Li at 2.14 Å
   O (0.250, 0.750, 0.000): 1 V at 1.76 Å, 1 Li at 2.04 Å, 2 Co at 2.06 Å
2) Pnma, 75.0 Å³ per formula unit, relative energy 30 meV/atom; a = 10.319 Å, b = 5.986 Å, c = 4.854 Å
   Li (0.500, 0.000, 0.500): 6 O at 2.09–2.18 Å
   V (0.593, 0.250, 0.925): 4 O at 1.70–1.73 Å
   Co (0.769, 0.250, 0.490): 6 O at 2.05–2.20 Å
   O (0.667, 0.023, 0.772): 1 V at 1.73 Å, 2 Co at 2.05–2.20 Å, 1 Li at 2.18 Å
   O (0.940, 0.250, 0.709): 1 V at 1.70 Å, 1 Co at 2.06 Å, 2 Li at 2.15 Å
   O (0.594, 0.250, 0.276): 1 V at 1.70 Å, 1 Co at 2.09 Å, 2 Li at 2.09 Å
3) Cmcm, 74.4 Å³ per formula unit, relative energy 8 meV/atom; a = 5.615 Å, b = 8.552 Å, c = 6.200 Å
   Li (0.000, 0.337, 0.250): 4 O at 1.91–2.08 Å
   V (0.000, 0.646, 0.250): 4 O at 1.68–1.75 Å
   Co (0.500, 0.500, 0.000): 6 O at 2.06–2.12 Å
   O (0.000, 0.240, 0.529): 1 V at 1.68 Å, 1 Li at 1.91 Å, 1 Co at 2.06 Å
   O (0.755, 0.481, 0.750): 1 V at 1.75 Å, 1 Li at 2.08 Å, 2 Co at 2.12 Å